Relaxed crystal structures (calculated, ±1.2 kcal/mol per atom)

### Pr4As3
Space group I-43d (No. 220), 28 atoms in the conventional cell
Cell: a = 8.942 Å
Pr ×16 at 0.3185 0.8185 0.6815; neighbours 6 As at 2.96–3.24 Å, 11 Pr at 3.47–4.24 Å
As ×12 at 0.2500 0.1250 0.5000; neighbours 8 Pr at 2.96–3.24 Å
Volume 178.7 Å³ per formula unit, formation energy -240 kcal/mol
Same arrangement of atoms: Sc4C3, La4Sb3, Pr4Sb3, Ce4Bi3

### DyCu2Si2
Space group I4/mmm (No. 139), 10 atoms in the conventional cell
Cell: a = 3.951 Å, c = 9.920 Å
Dy ×2 at 0.0000 0.0000 0.0000; neighbours 8 Si at 3.03 Å, 8 Cu at 3.17 Å, 4 Dy at 3.95 Å
Cu ×4 at 0.0000 0.5000 0.2500; neighbours 4 Si at 2.37 Å, 4 Cu at 2.79 Å, 4 Dy at 3.17 Å
Si ×4 at 0.5000 0.5000 0.1175; neighbours 1 Si at 2.33 Å, 4 Cu at 2.37 Å, 4 Dy at 3.03 Å
Volume 77.4 Å³ per formula unit, formation energy -70 kcal/mol
Same arrangement of atoms: CaCu2Ge2, SmAg2Si2, ScNi2Si2, SmZn2Al2